Lowest-energy products of mixtures of solids, 0 K (computed, from a machine-learned potential)

PbO + Tl2O: no products of lower energy found
TiO2 + Nb2O5: no products of lower energy found


ZnO with oxides of the 3d metals (±0.12 eV)

element  reaction               energy per formula unit of product (eV)
Sc       Sc2O3 + ZnO → ZnSc2O4  0.22
Cr       Cr2O3 + ZnO → ZnCr2O4  -0.60
Fe       Fe2O3 + ZnO → ZnFe2O4  -0.12


Reaction energies between solids at 0 K

7 Nb2O5 + 3 K2O -> 2 K3Nb7O19   -12.22 ± 0.7 eV


Na2O with oxides of the 3d metals (±3 kcal/mol)

| element | reaction | energy per formula unit of product (kcal/mol) |
| --- | --- | --- |
| Mn | 2 MnO + Na2O ⟶ Na2Mn2O3 | -6 |
| Co | 2 CoO + Na2O ⟶ Na2Co2O3 | -10 |
| Zn | 2 ZnO + Na2O ⟶ Na2Zn2O3 | -8 |


CuO with oxides of the alkaline earth metals (±6 kJ/mol)

| element | reaction | reaction energy per formula unit formed (kJ/mol) | change in volume (%) |
| --- | --- | --- | --- |
| Mg | MgO + CuO → MgCuO2 | 13 | −5.0 |
| Ca | CaO + CuO → CaCuO2 | 5 | −4.2 |
| Sr | SrO + CuO → SrCuO2 | −22 | 2.6 |
| Ba | BaO + CuO → BaCuO2 | −34 | 3.2 |


V2O5 with oxides of the 3d metals (±0.2 eV)

| element | reaction | reaction energy per formula unit formed (eV) | change in volume (%) |
| --- | --- | --- | --- |
| Mn | 3 MnO + V2O5 → Mn3V2O8 | -1.81 | 0.2 |
| Co | 3 CoO + V2O5 → Co3V2O8 | -1.46 | -11.0 |
| Ni | 3 NiO + V2O5 → Ni3V2O8 | -1.20 | -3.8 |
| Cu | 3 CuO + V2O5 → Cu3V2O8 | -0.46 | -2.9 |
| Zn | 3 ZnO + V2O5 → Zn3V2O8 | -0.51 | -9.5 |


Average voltages against Li, lowest structures at 0 K

La4Ti3O12: step La4Ti3O12 to LiLa4Ti3O12; Li per unit of it 0 to 1; voltage against Li metal 1.18 V; ± 0.18 V. La5Ti6Nb2O26: step Li3La5Ti6Nb2O26 to Li4La5Ti6Nb2O26; Li per unit of it 3 to 4; voltage against Li metal 1.48 V; ± 0.3 V. MgFe10O16: step MgFe10O16 to LiMgFe10O16; Li per unit of it 0 to 1; voltage against Li metal 3.25 V; ± 0.2 V. MgNi4O8: step MgNi4O8 to Li3MgNi4O8; Li per unit of it 0 to 3; voltage against Li metal 3.62 V; ± 0.13 V.


ZnO with oxides of group 6 (±0.1 eV)

| element | reaction | reaction energy per formula unit formed (eV) | change in volume (%) |
| --- | --- | --- | --- |
| Cr | CrO3 + ZnO -> ZnCrO4 | -0.55 | -11.1 |
| Mo | MoO3 + ZnO -> ZnMoO4 | -0.34 | -11.6 |
| W | WO3 + ZnO -> ZnWO4 | -0.41 | -13.4 |